Crystal structure (calculated, ±0.03 eV per atom)

Al3CrO6
Space group R3 (No. 146), 30 atoms in the conventional cell
Cell: a = 4.805 Å, c = 13.082 Å
Al ×3 at 0.0000 0.0000 0.1488; neighbours 6 O at 1.84–2.00 Å
Al ×3 at 0.3333 0.6667 0.3169; neighbours 6 O at 1.86–1.97 Å
Al ×3 at 0.6667 0.3333 0.1861; neighbours 6 O at 1.87–1.95 Å
Cr ×3 at 0.3333 0.6667 0.0178; neighbours 6 O at 1.95–2.00 Å
O ×9 at 0.6867 0.9964 0.2499; neighbours 3 Al at 1.86–2.00 Å, 1 Cr at 2.00 Å
O ×9 at 0.3602 0.0406 0.0859; neighbours 3 Al at 1.84–1.97 Å, 1 Cr at 1.95 Å
Volume 87.2 Å³ per formula unit, formation energy -31.88 eV per formula unit

* * *

Crystal structures (±1.2 kcal/mol per atom)

### SrAu2In2
Space group Pnma (No. 62), 20 atoms in the conventional cell
Cell: a = 8.505 Å, b = 4.583 Å, c = 12.144 Å
Sr ×4 at 0.7881 0.7500 0.8322; neighbours 7 Au at 3.19–3.47 Å, 9 In at 3.48–3.89 Å, 4 Sr at 4.58–4.70 Å
In ×4 at 0.4049 0.7500 0.9475; neighbours 4 Au at 2.68–2.84 Å, 4 In at 3.08–3.31 Å, 4 Sr at 3.54–3.89 Å
In ×4 at 0.8467 0.7500 0.1387; neighbours 5 Au at 2.72–2.88 Å, 2 In at 3.31 Å, 5 Sr at 3.48–3.88 Å
Au ×4 at 0.5111 0.7500 0.1696; neighbours 5 In at 2.72–2.88 Å, 4 Sr at 3.42–3.47 Å
Au ×4 at 0.0939 0.7500 0.9843; neighbours 4 In at 2.68–2.82 Å, 2 Au at 2.82 Å, 3 Sr at 3.19–3.35 Å
Volume 118.3 Å³ per formula unit, formation energy -65 kcal/mol

### NaPtN
Space group P6_3mc (No. 186), 6 atoms in the conventional cell
Cell: a = 2.991 Å, c = 10.665 Å
Na ×2 at 0.6667 0.3333 0.7529; neighbours 3 N at 2.41 Å
Pt ×2 at 0.0000 0.0000 0.4962; neighbours 3 N at 2.03 Å
N ×2 at 0.3333 0.6667 0.5956; neighbours 3 Pt at 2.03 Å, 3 Na at 2.41 Å
Volume 41.3 Å³ per formula unit, formation energy 28 kcal/mol

### Fe2C2O7
Space group C2/c (No. 15), 44 atoms in the conventional cell
Cell: a = 4.836 Å, b = 8.372 Å, c = 15.524 Å, β = 90.58 °
Fe ×8 at 0.4973 0.1644 0.6362; neighbours 4 O at 1.77–1.91 Å
C ×8 at 0.4964 0.8311 0.5983; neighbours 3 O at 1.28 Å
O ×8 at 0.3689 0.9626 0.9022; neighbours 1 C at 1.28 Å, 1 Fe at 1.91 Å
O ×8 at 0.3738 0.3019 0.4025; neighbours 1 C at 1.28 Å, 1 Fe at 1.91 Å
O ×8 at 0.2321 0.8328 0.5982; neighbours 1 C at 1.28 Å, 1 Fe at 1.91 Å
O ×4 at 0.5000 0.8358 0.2500; neighbours 2 Fe at 1.77 Å
Volume 157.1 Å³ per formula unit, formation energy -370 kcal/mol

### Na7Al2Si3Ge2P3O24
Space group P1 (No. 1), 123 atoms in the conventional cell
Cell: a = 8.558 Å, b = 8.577 Å, c = 21.095 Å, α = 89.90 °, β = 89.91 °, γ = 60.11 °
Na: neighbours 6 to 8 O at 2.27–3.05 Å
Al: neighbours 6 O at 1.79–2.09 Å
Si: neighbours 4 O at 1.59–1.66 Å
Ge: neighbours 6 O at 1.81–2.04 Å
P: neighbours 4 O at 1.51–1.56 Å
O: neighbours 0 to 1 P at 1.51–1.56 Å, 0 to 1 Ge at 1.81–2.04 Å, 1 to 3 Na at 2.27–3.05 Å, 0 to 1 Si at 1.59–1.66 Å, 0 to 1 Al at 1.79–2.09 Å
Volume 447.5 Å³ per formula unit, formation energy -2525 kcal/mol